Relaxed crystal structures (calculated, ±0.05 eV/atom)

### Ru2GaGe
Space group Fm-3m (No. 225), 16 atoms in the conventional cell
Cell: a = 5.987 Å
Ga ×4 at 0.5000 0.0000 0.5000
Ge ×4 at 0.5000 0.5000 0.5000
Ru ×8 at 0.2500 0.2500 0.7500
Volume 53.7 Å³ per formula unit, formation energy -0.340 eV/atom
Same arrangement of atoms: FeIr2Al, CoIrAl2, Ni2AlSi, Sc2IrNi

### GaGeS4
Space group Cc (No. 9), 48 atoms in the conventional cell
Cell: a = 12.807 Å, b = 10.581 Å, c = 10.230 Å, β = 110.42 °
Ga ×4 at 0.1704 0.4204 0.5483
Ga ×4 at 0.6812 0.2691 0.6741
Ge ×4 at 0.1766 0.2844 0.8354
Ge ×4 at 0.4449 0.8647 0.9297
S ×4 at 0.2293 0.2370 0.6594
S ×4 at 0.2612 0.8751 0.8722
S ×4 at 0.7723 0.0655 0.7260
S ×4 at 0.4943 0.7861 0.7570
S ×4 at 0.4889 0.9328 0.4466
S ×4 at 0.2707 0.4807 0.9105
S ×4 at 0.2582 0.8302 0.5179
S ×4 at 0.4990 0.7514 0.1232
Volume 162.4 Å³ per formula unit, formation energy -0.455 eV/atom

### GaGeS4
Space group Cc (No. 9), 48 atoms in the conventional cell
Cell: a = 12.888 Å, b = 11.492 Å, c = 11.579 Å, β = 114.92 °
Ga ×4 at 0.5707 0.2685 0.8332
Ga ×4 at 0.5748 0.8737 0.6595
Ge ×4 at 0.5728 0.9500 0.9369
Ge ×4 at 0.8063 0.1435 0.0774
S ×4 at 0.4950 0.3798 0.6622
S ×4 at 0.4735 0.2340 0.9707
S ×4 at 0.4561 0.1075 0.8297
S ×4 at 0.7554 0.9698 0.9826
S ×4 at 0.4995 0.8142 0.7945
S ×4 at 0.5305 0.0609 0.5997
S ×4 at 0.2582 0.7769 0.9246
S ×4 at 0.7555 0.1844 0.2297
Volume 194.4 Å³ per formula unit, formation energy -0.431 eV/atom

### Ga4GeS4
Space group Pa-3 (No. 205), 72 atoms in the conventional cell
Cell: a = 11.411 Å
Ga ×8 at 0.7229 0.2771 0.7771
Ga ×24 at 0.7241 0.0367 0.5658
Ge ×8 at 0.5996 0.4004 0.9004
S ×8 at 0.9204 0.0796 0.5796
S ×24 at 0.5799 0.7444 0.3344
Volume 185.7 Å³ per formula unit, formation energy -0.722 eV/atom
Same arrangement of atoms: In4GeS4, In4SnSe4, In4SnS4